# Crystal structures (computed, from a machine-learned potential, ±3 kJ/mol per atom)

Cu2NiO4
Space group C2/c (No. 15), 28 atoms in the conventional cell
Cell: a = 7.299 Å, b = 9.574 Å, c = 5.258 Å, β = 133.08 °
Cu ×4 at 0.7500 0.2500 0.5000
Cu ×4 at 0.0000 0.5000 0.5000
Ni ×4 at 0.0000 0.0825 0.2500
O ×8 at 0.1781 0.3372 0.6330
O ×8 at 0.8017 0.0827 0.7226
Volume 67.1 Å³ per formula unit, formation energy -459 kJ/mol

CuNi9O10
Space group P-1 (No. 2), 20 atoms in the conventional cell
Cell: a = 5.087 Å, b = 5.908 Å, c = 6.557 Å, α = 102.76 °, β = 97.48 °, γ = 105.87 °
Cu ×1 at 0.0000 0.5000 0.0000
Ni ×2 at 0.7980 0.0984 0.6007
Ni ×2 at 0.8000 0.5997 0.5996
Ni ×2 at 0.5997 0.7038 0.2002
Ni ×1 at 0.0000 0.0000 0.0000
Ni ×2 at 0.6027 0.2040 0.1988
O ×2 at 0.9031 0.0526 0.3014
O ×2 at 0.4986 0.7471 0.4988
O ×2 at 0.9010 0.5512 0.2973
O ×2 at 0.3160 0.8710 0.1069
O ×2 at 0.2931 0.3559 0.0973
Volume 181.0 Å³ per formula unit, formation energy -2264 kJ/mol

CuNi2P2O8
Space group P2_1/c (No. 14), 26 atoms in the conventional cell
Cell: a = 4.660 Å, b = 9.373 Å, c = 7.854 Å, β = 125.76 °
Cu ×2 at 0.5000 0.0000 0.0000
Ni ×4 at 0.3248 0.6249 0.8501
P ×4 at 0.8413 0.8215 0.8490
O ×4 at 0.8882 0.8870 0.0449
O ×4 at 0.7191 0.6680 0.8234
O ×4 at 0.5802 0.9157 0.6585
O ×4 at 0.7981 0.3253 0.6189
Volume 139.2 Å³ per formula unit, formation energy -2461 kJ/mol

Cu2NiTi3P6O24
Space group P1 (No. 1), 36 atoms in the conventional cell
Cell: a = 8.277 Å, b = 8.284 Å, c = 8.511 Å, α = 118.58 °, β = 91.72 °, γ = 118.48 °
Ti ×1 at 0.1396 0.7119 0.8540
Ti ×1 at 0.3560 0.2930 0.6483
Ti ×1 at 0.6431 0.7065 0.3510
Cu ×1 at 0.0017 0.0090 0.0071
Cu ×1 at 0.4990 0.0040 0.4997
Ni ×1 at 0.8622 0.2842 0.1433
P ×1 at 0.2545 0.5194 0.4640
P ×1 at 0.5543 0.7912 0.0374
P ×1 at 0.9513 0.2042 0.7474
P ×1 at 0.0484 0.7907 0.2480
P ×1 at 0.4476 0.2060 0.9637
P ×1 at 0.7487 0.4782 0.5337
O ×1 at 0.1083 0.1880 0.6637
O ×1 at 0.3433 0.4287 0.5324
O ×1 at 0.0494 0.8271 0.0850
O ×1 at 0.5002 0.5588 0.8860
O ×1 at 0.0232 0.5791 0.1898
O ×1 at 0.2471 0.9833 0.4119
O ×1 at 0.2462 0.0329 0.9543
O ×1 at 0.4132 0.1693 0.7678
O ×1 at 0.1892 0.6365 0.6235
O ×1 at 0.5873 0.3105 0.5685
O ×1 at 0.1000 0.3276 0.2755
O ×1 at 0.3837 0.8051 0.9858
O ×1 at 0.6058 0.1788 0.9982
O ×1 at 0.9081 0.6685 0.7290
O ×1 at 0.4153 0.7037 0.4466
O ×1 at 0.8057 0.3530 0.3830
O ×1 at 0.5666 0.8259 0.2317
O ×1 at 0.7484 0.9554 0.0421
O ×1 at 0.7526 0.0316 0.5856
O ×1 at 0.9952 0.4336 0.8150
O ×1 at 0.4896 0.4325 0.1228
O ×1 at 0.9562 0.1690 0.9054
O ×1 at 0.6771 0.5951 0.4832
O ×1 at 0.8820 0.8076 0.3158
Volume 424.5 Å³ per formula unit, formation energy -8518 kJ/mol

Cu2NiV3P6O24
Space group P1 (No. 1), 36 atoms in the conventional cell
Cell: a = 8.184 Å, b = 8.234 Å, c = 8.455 Å, α = 92.27 °, β = 118.01 °, γ = 118.28 °
V ×1 at 0.7151 0.6477 0.3589
V ×1 at 0.2832 0.8573 0.1390
V ×1 at 0.2875 0.3561 0.6426
Cu ×1 at 0.9926 0.9974 0.9946
Cu ×1 at 0.9960 0.5010 0.4990
Ni ×1 at 0.7182 0.1385 0.8599
P ×1 at 0.5165 0.2485 0.4632
P ×1 at 0.2109 0.9539 0.7528
P ×1 at 0.7892 0.5484 0.0353
P ×1 at 0.2131 0.4511 0.9635
P ×1 at 0.7950 0.0460 0.2536
P ×1 at 0.4852 0.7475 0.5354
O ×1 at 0.1925 0.1191 0.6880
O ×1 at 0.5672 0.5091 0.8743
O ×1 at 0.3888 0.3189 0.5066
O ×1 at 0.3260 0.0834 0.2712
O ×1 at 0.6419 0.1988 0.6214
O ×1 at 0.6830 0.4080 0.4264
O ×1 at 0.1735 0.9504 0.9179
O ×1 at 0.0157 0.7519 0.5887
O ×1 at 0.1821 0.6184 0.9987
O ×1 at 0.8258 0.5881 0.2337
O ×1 at 0.0483 0.2569 0.9597
O ×1 at 0.5654 0.0064 0.1841
O ×1 at 0.4203 0.9718 0.8088
O ×1 at 0.9684 0.7503 0.0492
O ×1 at 0.1777 0.4332 0.7666
O ×1 at 0.8235 0.3906 0.0131
O ×1 at 0.9691 0.2481 0.4149
O ×1 at 0.8319 0.0408 0.0945
O ×1 at 0.3015 0.5871 0.5552
O ×1 at 0.3673 0.8060 0.3718
O ×1 at 0.6791 0.9058 0.7220
O ×1 at 0.5846 0.6550 0.4772
O ×1 at 0.4457 0.5140 0.1168
O ×1 at 0.8183 0.8946 0.3417
Volume 417.1 Å³ per formula unit, formation energy -7714 kJ/mol

ZnCuNiP2O9
Space group Pnma (No. 62), 56 atoms in the conventional cell
Cell: a = 13.940 Å, b = 6.070 Å, c = 6.964 Å
Zn ×4 at 0.7785 0.2500 0.8632
Cu ×4 at 0.8779 0.2500 0.3579
Ni ×4 at 0.0000 0.0000 0.0000
P ×4 at 0.9285 0.7500 0.3741
P ×4 at 0.6946 0.2500 0.3957
O ×8 at 0.3655 0.5361 0.6027
O ×4 at 0.4829 0.7500 0.3194
O ×4 at 0.9499 0.2500 0.1205
O ×4 at 0.7571 0.2500 0.2129
O ×8 at 0.3570 0.9413 0.1246
O ×4 at 0.2669 0.2500 0.9357
O ×4 at 0.5031 0.2500 0.0379
Volume 147.3 Å³ per formula unit, formation energy -2332 kJ/mol

Cu2NiSnO4
Space group P2/m (No. 10), 8 atoms in the conventional cell
Cell: a = 5.326 Å, b = 3.145 Å, c = 6.041 Å, β = 107.87 °
Cu ×1 at 0.0000 0.0000 0.5000
Cu ×1 at 0.5000 0.5000 0.5000
Ni ×1 at 0.5000 0.0000 0.0000
Sn ×1 at 0.0000 0.5000 0.0000
O ×2 at 0.6107 0.5000 0.8221
O ×2 at 0.1006 0.0000 0.8191
Volume 96.3 Å³ per formula unit, formation energy -1000 kJ/mol

Sr4Cu3NiO8
Space group Amm2 (No. 38), 32 atoms in the conventional cell
Cell: a = 7.717 Å, b = 3.572 Å, c = 16.228 Å
Sr ×2 at 0.0000 0.5000 0.1687
Sr ×2 at 0.5000 0.5000 0.1698
Sr ×4 at 0.2454 0.0000 0.3323
Cu ×2 at 0.5000 0.5000 0.4380
Cu ×4 at 0.2493 0.0000 0.0611
Ni ×2 at 0.0000 0.5000 0.4380
O ×2 at 0.0000 0.0000 0.0540
O ×2 at 0.5000 0.0000 0.0553
O ×4 at 0.2453 0.5000 0.4444
O ×2 at 0.0000 0.5000 0.3212
O ×2 at 0.5000 0.5000 0.3212
O ×4 at 0.2490 0.0000 0.1791
Volume 223.7 Å³ per formula unit, formation energy -3134 kJ/mol